Crystal structures (computed, ±1.2 kcal/mol per atom)

Nd3Fe3Sb7
Space group P6_3/m (No. 176), 26 atoms in the conventional cell
Cell: a = 13.083 Å, c = 4.169 Å
Nd ×6; neighbours 9 Sb at 3.18–3.45 Å, 1 Fe at 3.85 Å, 4 Nd at 4.17 Å
Fe ×6; neighbours 6 Fe at 2.55 Å, 4 Sb at 2.63–2.99 Å, 1 Nd at 3.85 Å
Sb ×2; neighbours 6 Nd at 3.19 Å
Sb ×6; neighbours 4 Sb at 2.95–3.26 Å, 4 Nd at 3.18–3.27 Å
Sb ×6; neighbours 4 Fe at 2.63–2.99 Å, 3 Nd at 3.25–3.45 Å, 2 Sb at 3.26 Å
Volume 309.0 Å³ per formula unit, formation energy -205 kcal/mol

Li3Cu4FeO8
Space group C2/m (No. 12), 32 atoms in the conventional cell
Cell: a = 10.125 Å, b = 5.824 Å, c = 5.783 Å, β = 123.89 °
Li ×4; neighbours 6 O at 2.10–2.19 Å
Li ×2; neighbours 6 O at 2.09–2.18 Å
Fe ×2; neighbours 6 O at 2.02 Å
Cu ×2; neighbours 6 O at 1.96–2.30 Å
Cu ×2; neighbours 6 O at 1.90–2.15 Å
Cu ×4; neighbours 6 O at 2.00–2.02 Å
O ×4; neighbours 2 Cu at 2.01 Å, 1 Fe at 2.02 Å, 3 Li at 2.10–2.18 Å
O ×8; neighbours 3 Cu at 1.96–2.15 Å, 1 Fe at 2.02 Å, 2 Li at 2.09–2.19 Å
O ×4; neighbours 4 Cu at 1.90–2.30 Å, 2 Li at 2.12 Å
Volume 141.5 Å³ per formula unit, formation energy -464 kcal/mol

Li2WS4
Space group I-42m (No. 121), 14 atoms in the conventional cell
Cell: a = 6.015 Å, c = 9.268 Å
Li ×4; neighbours 4 S at 2.48 Å
W ×2; neighbours 4 S at 2.20 Å
S ×8; neighbours 1 W at 2.20 Å, 2 Li at 2.48 Å
Volume 167.7 Å³ per formula unit, formation energy -141 kcal/mol